Lowest-energy products of mixtures of solids, 0 K (computed, from a machine-learned potential)

CoF3 + EuF3: no products of lower energy found

2 TlBr3 + 3 Mn -> 2 Tl + 3 MnBr2
Formation energies (kJ/mol): TlBr3 −202.0; Mn 0.0; Tl 0.0; MnBr2 −383.2.
ΔE = 2×(0.0) + 3×(−383.2) − 2×(−202.0) − 3×(0.0) ≈ −746 ± 20 kJ/mol

SnCl4 + 2 Ag -> 2 AgCl + SnCl2
Formation energies (kJ/mol): SnCl4 −547; Ag 0; AgCl −127; SnCl2 −334.
ΔE = 2×(−127) + 1×(−334) − 1×(−547) − 2×(0) = −41 ± 13 kJ/mol

PF5 + BF3: no products of lower energy found

2 EuCl3 + Ga -> 2 EuCl2 + GaCl2
Formation energies (kJ/mol): EuCl3 −928.4; Ga 0.0; EuCl2 −825.5; GaCl2 −360.9.
ΔE = 2×(−825.5) + 1×(−360.9) − 2×(−928.4) − 1×(0.0) ≈ −155 ± 17 kJ/mol

La2Se3 + Cu: no products of lower energy found

* * *

AuF3 + CoF3: no products of lower energy found
GeI2 + CrI3: no products of lower energy found
SiO2 + 2 CoO = Co2SiO4   -36 ± 11 kJ/mol
EuBr2 + NbBr5: no products of lower energy found
Tm2Te3 + Ho2Te3: no products of lower energy found
2 GeO2 + Sc2O3 = Sc2Ge2O7   -37 ± 18 kJ/mol

* * *

FeBr3 + HfBr4: no products of lower energy found

Pm2Se3 + Rh2Se3: no products of lower energy found

28 BaO + 14 Ti → 13 Ba + 3 Ti3O + 5 Ba3TiO5
Formation energies (kJ/mol): BaO -552.79; Ti 0.00; Ba 0.00; Ti3O -585.31; Ba3TiO5 -2797.05.
ΔE = 13×(0.00) + 3×(-585.31) + 5×(-2797.05) − 28×(-552.79) − 14×(0.00) ≈ -263 ± 80 kJ/mol

* * *

3 CuCl2 + Bi ⟶ BiCl3 + 3 CuCl
Formation energies (kJ/mol): CuCl2 -218.3; Bi 0.0; BiCl3 -388.3; CuCl -136.0.
ΔE = 1×(-388.3) + 3×(-136.0) − 3×(-218.3) − 1×(0.0) ≈ -141 ± 19 kJ/mol

XeF4 + Pb ⟶ Xe + PbF4
Formation energies (kJ/mol): XeF4 -263; Pb 0; Xe 0; PbF4 -902.
ΔE = 1×(0) + 1×(-902) − 1×(-263) − 1×(0) = -639 ± 11 kJ/mol

* * *

IrI3 + PtI4: no products of lower energy found

SnF2 + 2 Rb ⟶ Sn + 2 RbF
Formation energies (kJ/mol): SnF2 -682.3; Rb 0.0; Sn 0.0; RbF -557.6.
ΔE = 1×(0.0) + 2×(-557.6) − 1×(-682.3) − 2×(0.0) ≈ -433 ± 10 kJ/mol

ZnTe + PbTe: no products of lower energy found

CaCl2 + AsCl5: no products of lower energy found

* * *

Pr2Te3 + Cd: no products of lower energy found
ScBr3 + TiBr4: no products of lower energy found
BeBr2 + BaBr2: no products of lower energy found
BaTe + La2Te3: no products of lower energy found
ZnBr2 + TmBr3: no products of lower energy found
PdS + 2 Cs = Pd + Cs2S   -66 ± 3 kcal/mol